Crystal structure (calculated, ±3 kJ/mol per atom)

### TlFeS2
Space group C2/m (No. 12), 16 atoms in the conventional cell
Cell: a = 11.631 Å, b = 5.337 Å, c = 6.757 Å, β = 118.24 °
Tl ×4; neighbours 6 S at 3.08–3.41 Å
Fe ×4; neighbours 4 S at 2.22 Å, 1 Fe at 2.67 Å
S ×4; neighbours 2 Fe at 2.24 Å, 3 Tl at 3.08–3.25 Å
S ×4; neighbours 2 Fe at 2.22 Å, 3 Tl at 3.15–3.41 Å
Volume 92.4 Å³ per formula unit, formation energy -170 kJ/mol